# Crystal structures of Li2VSi7O16 (calculated, ±4 kcal/mol)

a) P1, 339.2 Å³ per formula unit, energy above the lowest 187.9 kcal/mol; a = 6.434 Å, b = 7.228 Å, c = 7.972 Å, α = 75.7 °, β = 71.3 °, γ = 80.9 °
   Li: 3 to 4 O at 1.89–2.16 Å
   V: 4 O at 1.59–1.97 Å
   Si: 3 to 5 O at 1.57–1.80 Å, 0 to 2 Si at 2.31–2.44 Å
   O: 0 to 2 Si at 1.57–1.80 Å, 0 to 1 V at 1.59–1.97 Å, 0 to 2 Li at 1.89–2.16 Å
b) P1, 325.1 Å³ per formula unit, energy above the lowest 0.0 kcal/mol; a = 7.163 Å, b = 7.477 Å, c = 7.576 Å, α = 116.4 °, β = 107.0 °, γ = 99.9 °
   Li: 4 O at 1.86–2.31 Å
   V: 5 O at 2.02–2.68 Å
   Si: 4 O at 1.57–1.65 Å
   O: 1 to 2 Si at 1.57–1.65 Å, 0 to 1 Li at 1.86–2.31 Å, 0 to 1 V at 2.02–2.68 Å

# Crystal structures of Mg6VSi (±7 meV/atom)

1) Amm2, 156.2 Å³ per formula unit, energy above the lowest 0 meV/atom; a = 4.819 Å, b = 6.151 Å, c = 10.536 Å
   Mg (0.500, 0.254, 0.084): 2 V at 2.95–3.15 Å, 8 Mg at 3.01–3.12 Å, 2 Si at 3.03 Å
   Mg (0.500, 0.500, 0.834): 10 Mg at 2.98–3.06 Å, 2 V at 3.08 Å
   Mg (0.000, 0.243, 0.913): 1 Si at 2.86 Å, 2 V at 2.99 Å, 8 Mg at 2.99–3.16 Å
   Mg (0.000, 0.500, 0.668): 10 Mg at 2.98–3.07 Å, 2 Si at 3.08 Å
   V (0.500, 0.500, 0.324): 2 Si at 2.84 Å, 10 Mg at 2.95–3.15 Å
   Si (0.000, 0.500, 0.181): 2 V at 2.84 Å, 8 Mg at 2.86–3.08 Å

2) Amm2, 156.6 Å³ per formula unit, energy above the lowest 16 meV/atom; a = 4.949 Å, b = 5.907 Å, c = 10.712 Å
   Mg (0.000, 0.249, 0.419): 8 Mg at 2.94–3.05 Å, 2 V at 3.04–3.07 Å, 2 Si at 3.05 Å
   Mg (0.500, 0.754, 0.083): 8 Mg at 2.91–3.12 Å, 2 V at 3.02 Å, 2 Si at 3.04 Å
   Mg (0.500, 0.000, 0.328): 10 Mg at 2.95–3.12 Å, 2 V at 2.99 Å
   Mg (0.500, 0.500, 0.327): 10 Mg at 2.95–3.11 Å, 2 Si at 3.00 Å
   V (0.000, 0.000, 0.171): 2 Si at 2.95 Å, 10 Mg at 2.99–3.07 Å
   Si (0.000, 0.500, 0.169): 2 V at 2.95 Å, 10 Mg at 3.00–3.06 Å

# Crystal structures of Li2VSi4O11 (±12 kJ/mol)

a) I4, 205.3 Å³ per formula unit, energy above the lowest 0.0 kJ/mol; a = 10.344 Å, c = 7.672 Å
   Li: 5 O at 1.99–2.41 Å
   V: 6 O at 1.63–2.21 Å
   Si: 4 O at 1.59–1.63 Å
   O: 0 to 2 V at 1.63–2.21 Å, 0 to 4 Li at 1.99–2.41 Å, 0 to 2 Si at 1.59–1.63 Å

b) C2/c, 198.1 Å³ per formula unit, energy above the lowest 43.5 kJ/mol; a = 10.542 Å, b = 9.556 Å, c = 8.021 Å, β = 101.3 °
   Li: 3 to 4 O at 1.94–2.11 Å
   V: 6 O at 1.79–2.02 Å
   Si: 4 O at 1.59–1.64 Å
   O: 1 to 2 Si at 1.59–1.64 Å, 0 to 1 V at 1.79–2.02 Å, 0 to 2 Li at 1.94–2.11 Å

# Crystal structures of VSi2O6 (±6 kJ/mol)

a) Pbca, 99.9 Å³ per formula unit, energy above the lowest 7.5 kJ/mol
   V: 6 O at 1.75–2.07 Å
   Si: 4 O at 1.60–1.67 Å
   O: 1 to 2 Si at 1.60–1.67 Å, 0 to 2 V at 1.75–2.07 Å

b) P-1, 105.8 Å³ per formula unit, energy above the lowest 42.5 kJ/mol
   V: 6 O at 1.78–2.27 Å
   Si: 4 O at 1.58–1.67 Å
   O: 1 to 2 Si at 1.58–1.67 Å, 0 to 2 V at 1.78–2.27 Å

c) P-1, 100.3 Å³ per formula unit, energy above the lowest 0.0 kJ/mol
   V: 6 O at 1.74–2.06 Å
   Si: 4 O at 1.59–1.65 Å
   O: 1 to 2 Si at 1.59–1.65 Å, 0 to 2 V at 1.74–2.06 Å

# Crystal structures of Li3VSi2O7 (±8 kJ/mol)

A) Pnma, 133.3 Å³ per formula unit, relative energy 29.6 kJ/mol; a = 8.873 Å, b = 12.216 Å, c = 4.919 Å
   Li: 3 to 5 O at 1.93–2.17 Å
   V: 6 O at 1.93–2.12 Å
   Si: 4 O at 1.61–1.66 Å
   O: 1 to 2 Si at 1.61–1.66 Å, 0 to 1 V at 1.93–2.12 Å, 1 to 2 Li at 1.93–2.17 Å
B) P2_1, 133.4 Å³ per formula unit, relative energy 0.0 kJ/mol; a = 8.448 Å, b = 12.912 Å, c = 8.461 Å, β = 119.8 °
   Li: 3 to 6 O at 1.85–2.31 Å
   V: 6 O at 1.99–2.10 Å
   Si: 4 O at 1.61–1.66 Å
   O: 1 to 2 Si at 1.61–1.66 Å, 1 to 2 Li at 1.85–2.31 Å, 0 to 1 V at 1.99–2.10 Å

# Crystal structures of Li2VSi2O7 (±1.9 kcal/mol)

1) P1, 131.4 Å³ per formula unit, relative energy 10.6 kcal/mol; a = 8.383 Å, b = 8.419 Å, c = 12.882 Å, α = 92.2 °, β = 91.1 °, γ = 119.7 °
   Li: 3 to 4 O at 1.82–2.48 Å
   V: 5 to 6 O at 1.69–2.15 Å
   Si: 4 O at 1.57–1.69 Å
   O: 1 to 2 Si at 1.57–1.69 Å, 0 to 2 Li at 1.82–2.48 Å, 0 to 1 V at 1.69–2.15 Å
2) P-1, 122.2 Å³ per formula unit, relative energy 0.0 kcal/mol; a = 5.099 Å, b = 5.939 Å, c = 8.548 Å, α = 71.6 °, β = 86.0 °, γ = 85.2 °
   Li: 4 to 5 O at 1.95–2.40 Å
   V: 6 O at 1.79–2.07 Å
   Si: 4 O at 1.59–1.66 Å
   O: 1 to 2 Si at 1.59–1.66 Å, 1 to 2 Li at 1.95–2.40 Å, 0 to 1 V at 1.79–2.07 Å

# Crystal structures of W (±0.6 kJ/mol)

A) P-1, 16.3 Å³ per formula unit, relative energy 18.0 kJ/mol
   W: 12 to 14 W at 2.69–3.19 Å
B) Pm-3n, 16.0 Å³ per formula unit, relative energy 13.0 kJ/mol
   W: 12 to 14 W at 2.52–3.09 Å
C) P1, 16.3 Å³ per formula unit, relative energy 25.0 kJ/mol
   W: 12 to 14 W at 2.67–3.49 Å
D) Im-3m, 15.8 Å³ per formula unit, relative energy 0.0 kJ/mol
   W: 14 W at 2.74–3.16 Å

# Crystal structures of Al2W2O7 (±7 kJ/mol)

A) Cm, 114.0 Å³ per formula unit, energy above the lowest 0.0 kJ/mol
   Al: 6 O at 1.82–1.98 Å
   W: 4 to 6 O at 1.82–2.09 Å, 0 to 2 W at 2.58–2.69 Å
   O: 1 to 3 Al at 1.82–1.98 Å, 0 to 2 W at 1.82–2.09 Å
B) P1, 123.9 Å³ per formula unit, energy above the lowest 31.6 kJ/mol
   Al: 5 O at 1.74–2.01 Å
   W: 5 to 6 O at 1.86–2.80 Å, 1 W at 2.49 Å
   O: 1 to 3 Al at 1.74–2.01 Å, 0 to 3 W at 1.86–2.80 Å

# Relaxed crystal structures (±1.2 kcal/mol per atom)

W3Al3C4
Space group Amm2 (No. 38), 20 atoms in the conventional cell
Cell: a = 2.965 Å, b = 2.867 Å, c = 25.818 Å
Al ×2; neighbours 5 C at 2.01–2.11 Å, 2 W at 2.63 Å, 8 Al at 2.76–2.96 Å
Al ×2; neighbours 5 C at 2.07–2.28 Å, 12 Al at 2.76–2.99 Å
Al ×2; neighbours 1 C at 1.98 Å, 4 W at 2.75 Å, 8 Al at 2.87–2.99 Å
W ×2; neighbours 2 C at 2.17 Å, 4 Al at 2.75 Å, 6 W at 2.87–2.96 Å
W ×2; neighbours 6 C at 2.19–2.23 Å, 8 W at 2.87–2.96 Å
W ×2; neighbours 6 C at 2.22–2.23 Å, 2 Al at 2.63 Å, 6 W at 2.87–2.96 Å
C ×2; neighbours 6 W at 2.17–2.23 Å
C ×2; neighbours 6 W at 2.19–2.22 Å
C ×2; neighbours 5 Al at 2.11–2.28 Å, 2 W at 2.23 Å
C ×2; neighbours 6 Al at 1.98–2.07 Å
Volume 109.7 Å³ per formula unit, formation energy 0 kcal/mol

Zn2Ni3O8
Space group P6_3mc (No. 186), 26 atoms in the conventional cell
Cell: a = 5.676 Å, c = 9.060 Å
Zn ×2; neighbours 6 O at 2.01–2.12 Å
Zn ×2; neighbours 4 O at 1.89–2.02 Å
Ni ×6; neighbours 6 O at 1.84–1.91 Å
O ×6; neighbours 2 Ni at 1.84 Å, 1 Zn at 2.01 Å
O ×6; neighbours 2 Ni at 1.89 Å, 2 Zn at 1.89–2.12 Å
O ×2; neighbours 3 Ni at 1.87 Å
O ×2; neighbours 3 Ni at 1.91 Å, 1 Zn at 2.02 Å
Volume 126.4 Å³ per formula unit, formation energy -331 kcal/mol

# Crystal structures of MnAlW2O8 (±7 meV/atom)

1) P2, 126.4 Å³ per formula unit, energy above the lowest 26 meV/atom
   Mn: 6 O at 2.02–2.18 Å
   Al: 6 O at 1.85–2.03 Å
   W: 6 O at 1.81–2.11 Å
   O: 1 to 2 W at 1.81–2.11 Å, 0 to 1 Al at 1.85–2.03 Å, 0 to 1 Mn at 2.02–2.18 Å
2) Pc, 126.5 Å³ per formula unit, energy above the lowest 24 meV/atom
   Mn: 6 O at 2.03–2.20 Å
   Al: 6 O at 1.83–2.01 Å
   W: 6 O at 1.80–2.12 Å
   O: 1 to 2 W at 1.80–2.12 Å, 0 to 1 Al at 1.83–2.01 Å, 0 to 1 Mn at 2.03–2.20 Å
3) P-1, 126.1 Å³ per formula unit, energy above the lowest 0 meV/atom
   Mn: 6 O at 2.00–2.20 Å
   Al: 6 O at 1.79–2.04 Å
   W: 6 O at 1.79–2.14 Å, 0 to 1 W at 2.68 Å
   O: 1 to 2 W at 1.79–2.14 Å, 0 to 1 Al at 1.79–2.04 Å, 0 to 1 Mn at 2.00–2.20 Å